# Crystal structure (computed, machine-learned potential, ±0.05 eV/atom)

SmLuZn2
Space group Fm-3m (No. 225), 16 atoms in the conventional cell
Cell: a = 7.085 Å
Sm ×4 at 0.5000 0.5000 0.5000; neighbours 8 Zn at 3.07 Å, 6 Lu at 3.54 Å
Lu ×4 at 0.5000 0.0000 0.5000; neighbours 8 Zn at 3.07 Å, 6 Sm at 3.54 Å
Zn ×8 at 0.2500 0.7500 0.2500; neighbours 4 Lu at 3.07 Å, 4 Sm at 3.07 Å
Volume 88.9 Å³ per formula unit, formation energy -0.338 eV/atom